Polymorphs of Na2VCPO7 (calculated, from a machine-learned potential, ±1.9 kcal/mol)

a) P2_1/m, 147.0 Å³ per formula unit, energy above the lowest 0.0 kcal/mol; a = 5.138 Å, b = 6.439 Å, c = 8.889 Å, β = 91.0 °
   Na: 6 O at 2.23–2.66 Å
   V: 6 O at 1.98–2.08 Å
   P: 4 O at 1.53 Å
   C: 3 O at 1.24–1.32 Å
   O: 0 to 1 C at 1.24–1.32 Å, 1 to 2 Na at 2.23–2.66 Å, 0 to 1 V at 1.98–2.08 Å, 0 to 1 P at 1.53 Å
b) P2_1, 146.3 Å³ per formula unit, energy above the lowest 2.3 kcal/mol; a = 5.171 Å, b = 6.366 Å, c = 8.895 Å, β = 92.0 °
   Na: 6 to 7 O at 2.25–2.89 Å
   V: 6 O at 1.94–2.07 Å
   P: 4 O at 1.52–1.54 Å
   C: 3 O at 1.25–1.30 Å
   O: 0 to 1 C at 1.25–1.30 Å, 1 to 3 Na at 2.25–2.89 Å, 0 to 1 V at 1.94–2.07 Å, 0 to 1 P at 1.52–1.54 Å

Polymorphs of VC3 (±0.6 kcal/mol)

A) Pmm2, 36.0 Å³ per formula unit, relative energy 19.6 kcal/mol; a = 2.564 Å, b = 3.019 Å, c = 4.645 Å
   V: 8 C at 1.99–2.38 Å, 4 V at 2.56–3.02 Å
   C: 0 to 2 C at 1.39 Å, 2 to 4 V at 1.99–2.38 Å
B) P1, 34.4 Å³ per formula unit, relative energy 0.0 kcal/mol; a = 6.057 Å, b = 6.409 Å, c = 7.561 Å, α = 79.3 °, β = 72.7 °, γ = 85.9 °
   V: 7 to 11 C at 1.87–2.80 Å, 4 to 7 V at 2.44–3.81 Å
   C: 1 to 3 C at 1.38–1.52 Å, 2 to 5 V at 1.87–2.80 Å

Polymorphs of Li3V2C4O12 (±3 kcal/mol)

1) P1, 236.7 Å³ per formula unit, energy above the lowest 12.8 kcal/mol
   Li: 4 to 5 O at 1.89–2.28 Å
   V: 6 O at 1.95–2.25 Å, 0 to 1 C at 2.41 Å
   C: 3 O at 1.25–1.31 Å, 0 to 1 V at 2.41 Å
   O: 1 C at 1.25–1.31 Å, 0 to 2 Li at 1.89–2.28 Å, 1 V at 1.95–2.25 Å

2) C2, 215.9 Å³ per formula unit, energy above the lowest 2.0 kcal/mol
   Li: 4 to 5 O at 1.86–2.37 Å
   V: 6 O at 1.97–2.14 Å
   C: 3 O at 1.26–1.30 Å
   O: 1 C at 1.26–1.30 Å, 0 to 2 Li at 1.86–2.37 Å, 1 V at 1.97–2.14 Å

3) P1, 214.6 Å³ per formula unit, energy above the lowest 0.0 kcal/mol
   Li: 4 to 5 O at 1.87–2.44 Å
   V: 6 O at 1.94–2.17 Å
   C: 3 O at 1.24–1.32 Å
   O: 1 C at 1.24–1.32 Å, 0 to 2 Li at 1.87–2.44 Å, 1 V at 1.94–2.17 Å

4) P2_1, 218.1 Å³ per formula unit, energy above the lowest 9.3 kcal/mol
   Li: 4 to 5 O at 1.89–2.21 Å
   V: 5 to 6 O at 1.96–2.19 Å
   C: 3 O at 1.24–1.32 Å
   O: 1 C at 1.24–1.32 Å, 0 to 2 V at 1.96–2.19 Å, 0 to 2 Li at 1.89–2.21 Å

Li6ZVC2P2O14, Z = Cr, Mn, Fe and Co, space group Pm (No. 6) (±3 kJ/mol per atom)

- Li6CrVC2P2O14: a 4.883 Å, b 6.406 Å, c 8.498 Å, β 96.0 °, Z–O distance 2.03 Å, formation energy from the elements -5759 kJ/mol
- Li6MnVC2P2O14: a 4.891 Å, b 6.468 Å, c 8.441 Å, β 96.5 °, Z–O distance 2.08 Å, formation energy from the elements -5838 kJ/mol
- Li6FeVC2P2O14: a 4.895 Å, b 6.410 Å, c 8.405 Å, β 96.6 °, Z–O distance 2.03 Å, formation energy from the elements -5707 kJ/mol
- Li6CoVC2P2O14: a 4.887 Å, b 6.410 Å, c 8.362 Å, β 96.2 °, Z–O distance 2.03 Å, formation energy from the elements -5673 kJ/mol